Crystal structures (calculated, ±3 kJ/mol per atom)

Na2Ca6Mg7FeSi16O48
Space group P1 (No. 1), 80 atoms in the conventional cell
Cell: a = 5.242 Å, b = 13.128 Å, c = 13.130 Å, α = 85.24 °, β = 78.63 °, γ = 78.83 °
Na: neighbours 8 O at 2.32–2.91 Å
Ca: neighbours 8 O at 2.32–2.79 Å
Mg: neighbours 6 O at 1.98–2.16 Å
Fe: neighbours 6 O at 1.95–2.09 Å
Si: neighbours 4 O at 1.58–1.69 Å
O: neighbours 1 to 2 Si at 1.58–1.69 Å, 0 to 2 Ca at 2.32–2.79 Å, 0 to 1 Na at 2.32–2.91 Å, 0 to 2 Mg at 1.98–2.16 Å, 0 to 1 Fe at 1.95–2.09 Å
Volume 868.2 Å³ per formula unit, formation energy -24646 kJ/mol

---

NaCa3MgFeSi4O14
Space group P1 (No. 1), 24 atoms in the conventional cell
Cell: a = 5.023 Å, b = 7.752 Å, c = 7.835 Å, α = 89.68 °, β = 88.00 °, γ = 89.58 °
Na ×1 at 0.5056 0.8135 0.3335
Ca ×1 at 0.5118 0.3462 0.1842
Ca ×1 at 0.5045 0.1607 0.6528
Ca ×1 at 0.4795 0.6524 0.8253
Mg ×1 at 0.9965 0.4940 0.5013
Fe ×1 at 0.0070 0.0112 0.0011
Si ×1 at 0.9508 0.6369 0.1360
Si ×1 at 0.0686 0.1432 0.3634
Si ×1 at 0.9265 0.3621 0.8539
Si ×1 at 0.0534 0.8604 0.6423
O ×1 at 0.2677 0.6226 0.1200
O ×1 at 0.7537 0.1620 0.3698
O ×1 at 0.2415 0.3504 0.8399
O ×1 at 0.7380 0.8696 0.6655
O ×1 at 0.8029 0.5684 0.3082
O ×1 at 0.2058 0.1053 0.1743
O ×1 at 0.7674 0.4111 0.6849
O ×1 at 0.2090 0.9336 0.8103
O ×1 at 0.1885 0.6759 0.6045
O ×1 at 0.7775 0.1883 0.9308
O ×1 at 0.2305 0.3087 0.4297
O ×1 at 0.8229 0.8252 0.0920
O ×1 at 0.1742 0.9861 0.4874
O ×1 at 0.8162 0.5122 0.9889
Volume 304.8 Å³ per formula unit, formation energy -7174 kJ/mol

---

NaCa3Mg3FeSi8O24
Space group P2 (No. 3), 40 atoms in the conventional cell
Cell: a = 5.242 Å, b = 8.847 Å, c = 9.649 Å, β = 105.29 °
Na ×1 at 0.0000 0.3027 0.0000
Ca ×1 at 0.5000 0.7991 0.5000
Ca ×1 at 0.0000 0.1991 0.5000
Ca ×1 at 0.5000 0.6960 0.0000
Mg ×1 at 0.5000 0.4091 0.5000
Mg ×1 at 0.0000 0.9077 0.0000
Mg ×1 at 0.0000 0.5893 0.5000
Fe ×1 at 0.5000 0.1019 0.0000
Si ×2 at 0.3086 0.0946 0.2859
Si ×2 at 0.8070 0.5909 0.7881
Si ×2 at 0.1936 0.9079 0.7133
Si ×2 at 0.6949 0.4067 0.2121
O ×2 at 0.6066 0.0186 0.3532
O ×2 at 0.1044 0.5163 0.8515
O ×2 at 0.8954 0.9831 0.6509
O ×2 at 0.4021 0.4857 0.1487
O ×2 at 0.2325 0.0829 0.1140
O ×2 at 0.7238 0.5866 0.6159
O ×2 at 0.2815 0.9179 0.8858
O ×2 at 0.7777 0.4103 0.3838
O ×2 at 0.2914 0.2516 0.3607
O ×2 at 0.7954 0.7507 0.8617
O ×2 at 0.2078 0.7493 0.6401
O ×2 at 0.7005 0.2445 0.1397
Volume 431.7 Å³ per formula unit, formation energy -12298 kJ/mol

---

CaMg6FeO8
Space group P4/mmm (No. 123), 16 atoms in the conventional cell
Cell: a = 4.320 Å, c = 8.514 Å
Ca ×1 at 0.0000 0.0000 0.0000
Mg ×1 at 0.0000 0.0000 0.5000
Mg ×1 at 0.5000 0.5000 0.5000
Mg ×4 at 0.5000 0.0000 0.7437
Fe ×1 at 0.5000 0.5000 0.0000
O ×2 at 0.0000 0.0000 0.7350
O ×2 at 0.5000 0.5000 0.7473
O ×2 at 0.5000 0.0000 0.0000
O ×2 at 0.5000 0.0000 0.5000
Volume 158.9 Å³ per formula unit, formation energy -4411 kJ/mol
Same arrangement of atoms: Mg6CrFeO8, KMg6CoO8, KMg6YO8, SrCaMg6O8

---

CaMgFeP2O13
Space group Pbca (No. 61), 144 atoms in the conventional cell
Cell: a = 6.890 Å, b = 16.161 Å, c = 16.370 Å
Ca ×8 at 0.2881 0.0693 0.7436
Mg ×8 at 0.7435 0.1738 0.0415
Fe ×8 at 0.2741 0.3198 0.7475
P ×8 at 0.0317 0.4421 0.8561
P ×8 at 0.9892 0.1955 0.8669
O ×8 at 0.8640 0.3804 0.8451
O ×8 at 0.1950 0.4264 0.7915
O ×8 at 0.9663 0.5303 0.8359
O ×8 at 0.1187 0.4302 0.9398
O ×8 at 0.8139 0.2151 0.8096
O ×8 at 0.1556 0.2603 0.8605
O ×8 at 0.0580 0.1114 0.8353
O ×8 at 0.9241 0.1942 0.9556
O ×8 at 0.4968 0.3137 0.7937
O ×8 at 0.8545 0.3656 0.0444
O ×8 at 0.8560 0.9831 0.9476
O ×8 at 0.4947 0.1732 0.9344
O ×8 at 0.0262 0.0575 0.0891
Volume 227.9 Å³ per formula unit, formation energy -3339 kJ/mol

---

Ca2MgFeSi4O12
Space group P2_1 (No. 4), 40 atoms in the conventional cell
Cell: a = 5.234 Å, b = 8.922 Å, c = 9.762 Å, β = 105.29 °
Ca ×2 at 0.5034 0.8003 0.2509
Ca ×2 at 0.0002 0.1975 0.2513
Mg ×2 at 0.4986 0.4087 0.2492
Fe ×2 at 0.0001 0.0924 0.7504
Si ×2 at 0.4831 0.0932 0.0382
Si ×2 at 0.4812 0.5945 0.5373
Si ×2 at 0.0212 0.9085 0.4649
Si ×2 at 0.0194 0.4065 0.9629
O ×2 at 0.5732 0.2488 0.1136
O ×2 at 0.5709 0.7502 0.6129
O ×2 at 0.9287 0.7520 0.3922
O ×2 at 0.9271 0.2511 0.8869
O ×2 at 0.4037 0.0876 0.8687
O ×2 at 0.4018 0.5877 0.3677
O ×2 at 0.1091 0.9123 0.6349
O ×2 at 0.1088 0.4076 0.1325
O ×2 at 0.2434 0.0187 0.0998
O ×2 at 0.2420 0.5203 0.5993
O ×2 at 0.2559 0.9818 0.3987
O ×2 at 0.2546 0.4802 0.8973
Volume 219.9 Å³ per formula unit, formation energy -6092 kJ/mol

---

Ca8Mg5Fe2Si16O48
Space group C2 (No. 5), 158 atoms in the conventional cell
Cell: a = 12.180 Å, b = 8.895 Å, c = 16.079 Å, β = 94.05 °
Ca ×2 at 0.5000 0.7466 0.0000
Ca ×4 at 0.3880 0.1472 0.1130
Ca ×4 at 0.7471 0.2376 0.2446
Ca ×4 at 0.6276 0.6345 0.3769
Ca ×2 at 0.5000 0.2373 0.5000
Mg ×4 at 0.7551 0.8410 0.2509
Mg ×4 at 0.6263 0.0274 0.3748
Mg ×2 at 0.5000 0.8457 0.5000
Fe ×4 at 0.8825 0.0249 0.1201
Si ×4 at 0.7629 0.8432 0.5232
Si ×4 at 0.6360 0.0286 0.6485
Si ×4 at 0.5121 0.8407 0.7738
Si ×4 at 0.3810 0.0254 0.8963
Si ×4 at 0.2610 0.8456 0.0248
Si ×4 at 0.1438 0.0368 0.1499
Si ×4 at 0.5173 0.3462 0.2735
Si ×4 at 0.8882 0.0315 0.3978
O ×4 at 0.4121 0.3554 0.2074
O ×4 at 0.7817 0.0244 0.3339
O ×4 at 0.6563 0.8494 0.4594
O ×4 at 0.6940 0.1870 0.6625
O ×4 at 0.5293 0.0227 0.5848
O ×4 at 0.6098 0.9509 0.7389
O ×4 at 0.5759 0.6846 0.7899
O ×4 at 0.4046 0.8442 0.7107
O ×4 at 0.4815 0.9122 0.8647
O ×4 at 0.4308 0.1869 0.9025
O ×4 at 0.2706 0.0130 0.8352
O ×4 at 0.3624 0.9538 0.9904
O ×4 at 0.3214 0.6863 0.0402
O ×4 at 0.1602 0.8600 0.9573
O ×4 at 0.2372 0.9192 0.1153
O ×4 at 0.2113 0.1873 0.1643
O ×4 at 0.5330 0.5489 0.0909
O ×4 at 0.1158 0.9594 0.2409
O ×4 at 0.2640 0.9195 0.3862
O ×4 at 0.5747 0.1883 0.2896
O ×4 at 0.6776 0.1861 0.4620
O ×4 at 0.4874 0.4202 0.3639
O ×4 at 0.1382 0.9548 0.5111
O ×4 at 0.4487 0.6876 0.4133
Volume 868.8 Å³ per formula unit, formation energy -24531 kJ/mol

---

Ca4Mg3FeSi8O24
Space group P1 (No. 1), 40 atoms in the conventional cell
Cell: a = 5.233 Å, b = 6.590 Å, c = 13.205 Å, α = 84.82 °, β = 78.58 °, γ = 78.57 °
Ca ×1 at 0.7517 0.6989 0.1501
Ca ×1 at 0.7480 0.6968 0.6521
Ca ×1 at 0.2532 0.2992 0.3493
Ca ×1 at 0.2488 0.3034 0.8499
Mg ×1 at 0.7500 0.0919 0.9542
Mg ×1 at 0.2510 0.9090 0.0448
Mg ×1 at 0.2482 0.9088 0.5465
Fe ×1 at 0.7500 0.0917 0.4543
Si ×1 at 0.7301 0.6206 0.4030
Si ×1 at 0.7291 0.6211 0.9037
Si ×1 at 0.7729 0.1935 0.1878
Si ×1 at 0.7680 0.1922 0.6915
Si ×1 at 0.2721 0.3805 0.0957
Si ×1 at 0.2662 0.3808 0.5978
Si ×1 at 0.2324 0.8057 0.3090
Si ×1 at 0.2291 0.8085 0.8101
O ×1 at 0.4964 0.6286 0.3330
O ×1 at 0.4933 0.6315 0.8341
O ×1 at 0.0082 0.3324 0.1841
O ×1 at 0.0020 0.3335 0.6861
O ×1 at 0.5086 0.3708 0.1648
O ×1 at 0.5042 0.3679 0.6665
O ×1 at 0.9946 0.6680 0.3155
O ×1 at 0.9934 0.6688 0.8156
O ×1 at 0.8217 0.3890 0.4439
O ×1 at 0.8194 0.3893 0.9444
O ×1 at 0.6807 0.1090 0.3027
O ×1 at 0.6770 0.1129 0.8074
O ×1 at 0.1805 0.6120 0.0549
O ×1 at 0.1777 0.6128 0.5573
O ×1 at 0.3209 0.8864 0.1931
O ×1 at 0.3206 0.8892 0.6944
O ×1 at 0.6412 0.7937 0.4869
O ×1 at 0.6424 0.7973 0.9858
O ×1 at 0.8596 0.0291 0.0999
O ×1 at 0.8576 0.0244 0.6051
O ×1 at 0.3581 0.2035 0.0140
O ×1 at 0.3466 0.2053 0.5154
O ×1 at 0.1524 0.9690 0.3974
O ×1 at 0.1421 0.9730 0.8980
Volume 436.9 Å³ per formula unit, formation energy -12547 kJ/mol